Relaxed crystal structures (computed, machine-learned potential, ±5 kJ/mol per atom)

### BaPd
Space group P6_3/mmc (No. 194), 4 atoms in the conventional cell
Cell: a = 5.031 Å, c = 5.542 Å
Ba ×2 at 0.6667 0.3333 0.2500
Pd ×2 at 0.0000 0.0000 0.0000
Volume 60.7 Å³ per formula unit, formation energy -104 kJ/mol

### ThN4F8
Space group P-1 (No. 2), 26 atoms in the conventional cell
Cell: a = 5.817 Å, b = 7.779 Å, c = 9.746 Å, α = 87.74 °, β = 76.79 °, γ = 85.01 °
Th ×2 at 0.1910 0.0666 0.1287
N ×2 at 0.7949 0.2685 0.7130
N ×2 at 0.1952 0.5800 0.8207
N ×2 at 0.2828 0.1917 0.4643
N ×2 at 0.7938 0.3856 0.6468
F ×2 at 0.2668 0.4867 0.9238
F ×2 at 0.6286 0.9487 0.6191
F ×2 at 0.2556 0.4744 0.7096
F ×2 at 0.0591 0.8410 0.0185
F ×2 at 0.9151 0.0619 0.3116
F ×2 at 0.6763 0.6994 0.8352
F ×2 at 0.4415 0.0825 0.8971
F ×2 at 0.4770 0.2688 0.4668
Volume 213.8 Å³ per formula unit, formation energy -1939 kJ/mol

### NbO2F
Space group Cc (No. 9), 16 atoms in the conventional cell
Cell: a = 9.522 Å, b = 5.292 Å, c = 5.513 Å, β = 123.74 °
Nb ×4 at 0.7497 0.2434 0.0330
O ×4 at 0.7871 0.9631 0.2441
O ×4 at 0.7141 0.4699 0.2329
F ×4 at 0.0000 0.3335 0.2400
Volume 57.8 Å³ per formula unit, formation energy -1111 kJ/mol